## Crystal structure (computed, ±0.03 eV per atom)

### MgFe10O9F11
Space group P1 (No. 1), 31 atoms in the conventional cell
Cell: a = 4.606 Å, b = 4.660 Å, c = 16.357 Å, α = 93.30 °, β = 93.84 °, γ = 92.68 °
Mg ×1 at 0.8029 0.2961 0.2029; neighbours 2 F at 1.94 Å, 2 O at 2.03–2.06 Å
Fe ×1 at 0.0735 0.0863 0.9857; neighbours 2 O at 1.91–1.93 Å, 4 F at 2.15–2.18 Å
Fe ×1 at 0.1764 0.8495 0.2001; neighbours 2 F at 1.99–2.01 Å, 2 O at 2.01–2.03 Å
Fe ×1 at 0.9168 0.9471 0.4143; neighbours 2 O at 1.92 Å, 4 F at 2.14–2.20 Å
Fe ×1 at 0.9330 0.9738 0.6100; neighbours 2 O at 1.86–1.89 Å, 4 F at 1.98–2.06 Å
Fe ×1 at 0.9752 0.0102 0.7902; neighbours 2 O at 1.85–1.90 Å, 4 F at 1.98–2.06 Å
Fe ×1 at 0.6105 0.6132 0.0624; neighbours 3 O at 1.84–1.93 Å, 2 F at 2.01–2.04 Å
Fe ×1 at 0.4553 0.4871 0.5079; neighbours 3 O at 1.91–1.94 Å, 3 F at 2.01–2.17 Å
Fe ×1 at 0.3780 0.4058 0.3375; neighbours 3 O at 1.83–1.93 Å, 2 F at 2.01 Å
Fe ×1 at 0.5344 0.4911 0.6997; neighbours 3 O at 1.89 Å, 3 F at 2.08–2.19 Å
Fe ×1 at 0.5429 0.5631 0.8914; neighbours 3 O at 1.90–1.94 Å, 3 F at 2.01–2.13 Å
O ×1 at 0.7918 0.1851 0.7000; neighbours 3 Fe at 1.89 Å
O ×1 at 0.7823 0.7716 0.9763; neighbours 3 Fe at 1.84–1.93 Å
O ×1 at 0.7541 0.7100 0.1746; neighbours 2 Fe at 1.93–2.03 Å, 1 Mg at 2.03 Å
O ×1 at 0.6192 0.6466 0.4156; neighbours 3 Fe at 1.91 Å
O ×1 at 0.6588 0.6669 0.6054; neighbours 3 Fe at 1.86–1.92 Å
O ×1 at 0.7060 0.7049 0.7939; neighbours 3 Fe at 1.85–1.94 Å
O ×1 at 0.3620 0.3918 0.9820; neighbours 3 Fe at 1.91–1.94 Å
O ×1 at 0.2448 0.2736 0.2270; neighbours 2 Fe at 1.93–2.01 Å, 1 Mg at 2.06 Å
O ×1 at 0.2195 0.2475 0.4254; neighbours 3 Fe at 1.83–1.94 Å
F ×1 at 0.8234 0.2476 0.0843; neighbours 1 Mg at 1.95 Å, 2 Fe at 2.04–2.16 Å
F ×1 at 0.7277 0.1790 0.3120; neighbours 1 Mg at 1.94 Å, 2 Fe at 2.02–2.20 Å
F ×1 at 0.7366 0.1626 0.5179; neighbours 3 Fe at 1.98–2.15 Å
F ×1 at 0.8271 0.2420 0.8819; neighbours 3 Fe at 1.98–2.16 Å
F ×1 at 0.2606 0.2762 0.6075; neighbours 3 Fe at 2.02–2.17 Å
F ×1 at 0.3038 0.3191 0.7931; neighbours 3 Fe at 2.04–2.13 Å
F ×1 at 0.2833 0.8703 0.0847; neighbours 3 Fe at 1.99–2.15 Å
F ×1 at 0.1408 0.7696 0.5198; neighbours 3 Fe at 2.01–2.18 Å
F ×1 at 0.1379 0.7474 0.3169; neighbours 3 Fe at 2.01–2.14 Å
F ×1 at 0.2407 0.8596 0.8797; neighbours 3 Fe at 2.01–2.18 Å
F ×1 at 0.1890 0.7970 0.7000; neighbours 3 Fe at 2.06–2.19 Å
Volume 349.3 Å³ per formula unit, formation energy −65.41 eV per formula unit